# Crystal structures (computed, ±0.03 eV/atom)

Ba2MgSi2O7
Space group C2/c (No. 15), 48 atoms in the conventional cell
Cell: a = 8.387 Å, b = 10.678 Å, c = 8.423 Å, β = 110.90 °
Ba ×8 at 0.7735 0.0436 0.5255; neighbours 8 O at 2.69–2.92 Å
Mg ×4 at 0.5000 0.2415 0.7500; neighbours 4 O at 1.94 Å
Si ×8 at 0.3855 0.2160 0.3631; neighbours 4 O at 1.60–1.67 Å
O ×4 at 0.5000 0.1643 0.2500; neighbours 2 Si at 1.67 Å, 2 Ba at 2.92 Å
O ×8 at 0.1978 0.1561 0.2665; neighbours 1 Si at 1.62 Å, 1 Mg at 1.95 Å, 2 Ba at 2.72–2.82 Å
O ×8 at 0.4710 0.1468 0.5452; neighbours 1 Si at 1.62 Å, 1 Mg at 1.94 Å, 2 Ba at 2.80–2.82 Å
O ×8 at 0.3897 0.3663 0.3675; neighbours 1 Si at 1.60 Å, 3 Ba at 2.69–2.86 Å
Volume 176.2 Å³ per formula unit, formation energy -3.363 eV/atom

Ba2MgSi2O7
Space group P-42_1m (No. 113), 24 atoms in the conventional cell
Cell: a = 8.174 Å, c = 5.394 Å
Ba ×4 at 0.6648 0.1648 0.9906; neighbours 8 O at 2.65–2.90 Å
Mg ×2 at 0.0000 0.0000 0.5000; neighbours 4 O at 1.96 Å
Si ×4 at 0.8630 0.3630 0.5456; neighbours 4 O at 1.60–1.67 Å
O ×8 at 0.6942 0.4224 0.6789; neighbours 1 Si at 1.63 Å, 1 Mg at 1.96 Å, 2 Ba at 2.71–2.90 Å
O ×4 at 0.8599 0.3599 0.2485; neighbours 1 Si at 1.60 Å, 3 Ba at 2.65–2.81 Å
O ×2 at 0.5000 0.0000 0.3588; neighbours 2 Si at 1.67 Å, 2 Ba at 2.75 Å
Volume 180.2 Å³ per formula unit, formation energy -3.367 eV/atom

BaMg6SiO8
Space group P1 (No. 1), 16 atoms in the conventional cell
Cell: a = 5.274 Å, b = 5.666 Å, c = 7.104 Å, α = 94.20 °, β = 96.17 °, γ = 96.15 °
Ba ×1 at 0.0466 0.0456 0.4803; neighbours 9 O at 2.61–3.55 Å
Mg ×1 at 0.4854 0.4956 0.0263; neighbours 5 O at 1.99–2.15 Å
Mg ×1 at 0.5281 0.5786 0.4861; neighbours 4 O at 1.91–2.08 Å
Mg ×1 at 0.9849 0.4613 0.2073; neighbours 5 O at 1.98–2.19 Å
Mg ×1 at 0.9144 0.5736 0.7405; neighbours 4 O at 1.88–2.04 Å
Mg ×1 at 0.4925 0.0728 0.2358; neighbours 4 O at 1.93–2.53 Å
Mg ×1 at 0.6299 0.1053 0.7883; neighbours 4 O at 1.99–2.13 Å
Si ×1 at 0.0364 0.8712 0.0372; neighbours 3 O at 1.68–1.72 Å
O ×1 at 0.7754 0.7628 0.1366; neighbours 1 Si at 1.69 Å, 3 Mg at 2.08–2.53 Å, 1 Ba at 2.96 Å
O ×1 at 0.9382 0.9301 0.8147; neighbours 1 Si at 1.68 Å, 2 Mg at 1.99–2.04 Å, 1 Ba at 2.61 Å
O ×1 at 0.3364 0.3791 0.2790; neighbours 4 Mg at 1.91–2.15 Å, 1 Ba at 2.86 Å
O ×1 at 0.5539 0.4350 0.7428; neighbours 4 Mg at 1.98–2.09 Å, 1 Ba at 3.54 Å
O ×1 at 0.1385 0.6010 0.9746; neighbours 1 Si at 1.72 Å, 3 Mg at 1.92–2.09 Å
O ×1 at 0.9095 0.5202 0.4752; neighbours 3 Mg at 1.88–2.08 Å, 2 Ba at 2.86–2.98 Å
O ×1 at 0.7077 0.2284 0.0667; neighbours 4 Mg at 1.93–2.03 Å, 1 Ba at 3.55 Å
O ×1 at 0.5223 0.9394 0.5088; neighbours 3 Mg at 2.04–2.13 Å, 2 Ba at 2.63–2.80 Å
Volume 209.1 Å³ per formula unit, formation energy -2.692 eV/atom

Ba3MgSi2O8
Space group P-3 (No. 147), 42 atoms in the conventional cell
Cell: a = 9.672 Å, c = 7.235 Å
Ba ×6 at 0.6678 0.0018 0.6778; neighbours 11 O at 2.54–3.60 Å
Ba ×2 at 0.6667 0.3333 0.0083; neighbours 12 O at 2.81–3.60 Å
Ba ×1 at 0.0000 0.0000 0.0000; neighbours 12 O at 2.89–3.24 Å
Mg ×2 at 0.6667 0.3333 0.5170; neighbours 6 O at 2.10–2.16 Å
Mg ×1 at 0.0000 0.0000 0.5000; neighbours 6 O at 2.12 Å
Si ×6 at 0.6623 0.6712 0.7594; neighbours 4 O at 1.60–1.65 Å
O ×6 at 0.9990 0.1745 0.6762; neighbours 1 Si at 1.65 Å, 1 Mg at 2.12 Å, 4 Ba at 2.77–2.98 Å
O ×6 at 0.8435 0.3345 0.7000; neighbours 1 Si at 1.64 Å, 1 Mg at 2.16 Å, 4 Ba at 2.78–3.13 Å
O ×6 at 0.6439 0.6931 0.9757; neighbours 1 Si at 1.60 Å, 5 Ba at 2.54–3.60 Å
O ×6 at 0.5091 0.6657 0.6513; neighbours 1 Si at 1.65 Å, 1 Mg at 2.10 Å, 4 Ba at 2.80–3.00 Å
Volume 195.4 Å³ per formula unit, formation energy -3.361 eV/atom

* * *

# Crystal structures (±0.03 eV per atom)

### Ba3SrMg2Si4O14
Space group Cm (No. 8), 48 atoms in the conventional cell
Cell: a = 11.443 Å, b = 11.562 Å, c = 5.317 Å, β = 90.50 °
Ba ×4; neighbours 8 O at 2.68–2.88 Å
Ba ×2; neighbours 8 O at 2.64–2.93 Å
Sr ×2; neighbours 8 O at 2.52–2.83 Å
Mg ×4; neighbours 4 O at 1.95 Å
Si ×2; neighbours 4 O at 1.60–1.67 Å
Si ×4; neighbours 4 O at 1.60–1.67 Å
Si ×2; neighbours 4 O at 1.60–1.66 Å
O ×2; neighbours 2 Si at 1.67 Å, 1 Sr at 2.60 Å, 1 Ba at 2.73 Å
O ×2; neighbours 2 Si at 1.66 Å, 2 Ba at 2.75 Å
O ×2; neighbours 1 Si at 1.60 Å, 1 Sr at 2.52 Å, 2 Ba at 2.86 Å
O ×4; neighbours 1 Si at 1.60 Å, 2 Ba at 2.68–2.80 Å, 1 Sr at 2.70 Å
O ×2; neighbours 1 Si at 1.60 Å, 3 Ba at 2.64–2.79 Å
O ×4; neighbours 1 Si at 1.63 Å, 1 Mg at 1.96 Å, 1 Sr at 2.58 Å, 1 Ba at 2.88 Å
O ×4; neighbours 1 Si at 1.63 Å, 1 Mg at 1.95 Å, 1 Ba at 2.69 Å, 1 Sr at 2.83 Å
O ×4; neighbours 1 Si at 1.63 Å, 1 Mg at 1.96 Å, 2 Ba at 2.71–2.86 Å
O ×4; neighbours 1 Si at 1.63 Å, 1 Mg at 1.96 Å, 2 Ba at 2.69–2.93 Å
Volume 351.7 Å³ per formula unit, formation energy -80.92 eV per formula unit

### BaSrMgSi2O7
Space group P2_1 (No. 4), 24 atoms in the conventional cell
Cell: a = 5.250 Å, b = 8.086 Å, c = 8.089 Å, β = 90.86 °
Ba ×2; neighbours 8 O at 2.67–2.90 Å
Sr ×2; neighbours 8 O at 2.54–2.81 Å
Mg ×2; neighbours 4 O at 1.94 Å
Si ×2; neighbours 4 O at 1.60–1.67 Å
Si ×2; neighbours 4 O at 1.60–1.66 Å
O ×2; neighbours 2 Si at 1.66 Å, 1 Sr at 2.60 Å, 1 Ba at 2.72 Å
O ×2; neighbours 1 Si at 1.63 Å, 1 Mg at 1.95 Å, 2 Sr at 2.57–2.81 Å
O ×2; neighbours 1 Si at 1.63 Å, 1 Mg at 1.95 Å, 2 Ba at 2.69–2.90 Å
O ×2; neighbours 1 Si at 1.62 Å, 1 Mg at 1.94 Å, 1 Ba at 2.71 Å, 1 Sr at 2.74 Å
O ×2; neighbours 1 Si at 1.63 Å, 1 Mg at 1.95 Å, 1 Sr at 2.55 Å, 1 Ba at 2.90 Å
O ×2; neighbours 1 Si at 1.60 Å, 2 Sr at 2.54–2.79 Å, 1 Ba at 2.84 Å
O ×2; neighbours 1 Si at 1.60 Å, 2 Ba at 2.67–2.78 Å, 1 Sr at 2.67 Å
Volume 171.7 Å³ per formula unit, formation energy -40.53 eV per formula unit

### Ba2MgV2Si4O14
Space group P1 (No. 1), 23 atoms in the conventional cell
Cell: a = 5.496 Å, b = 7.286 Å, c = 7.948 Å, α = 89.22 °, β = 72.31 °, γ = 85.58 °
Ba ×1; neighbours 10 O at 2.67–3.38 Å
Ba ×1; neighbours 11 O at 2.69–3.40 Å
Mg ×1; neighbours 5 O at 1.95–2.30 Å
V ×1; neighbours 5 O at 1.79–2.16 Å
V ×1; neighbours 5 O at 1.81–2.19 Å
Si ×1; neighbours 4 O at 1.60–1.66 Å
Si ×1; neighbours 4 O at 1.58–1.66 Å
Si ×1; neighbours 4 O at 1.59–1.65 Å
Si ×1; neighbours 4 O at 1.59–1.64 Å
O ×1; neighbours 1 Si at 1.60 Å, 1 V at 2.09 Å, 2 Ba at 2.82–2.96 Å
O ×1; neighbours 1 Si at 1.58 Å, 1 Mg at 1.98 Å, 2 Ba at 2.69–3.38 Å
O ×1; neighbours 1 Si at 1.62 Å, 1 V at 1.99 Å, 2 Ba at 2.82–2.86 Å
O ×1; neighbours 1 Si at 1.62 Å, 1 V at 1.98 Å, 2 Ba at 2.90 Å
O ×1; neighbours 2 Si at 1.64–1.66 Å, 1 Mg at 2.30 Å
O ×1; neighbours 2 Si at 1.63 Å, 1 V at 2.16 Å
O ×1; neighbours 1 V at 1.79 Å, 1 Mg at 1.95 Å, 1 Ba at 2.69 Å
O ×1; neighbours 2 V at 1.81–1.87 Å, 1 Ba at 3.21 Å
O ×1; neighbours 2 Si at 1.65 Å, 2 Ba at 2.92 Å
O ×1; neighbours 2 Si at 1.62–1.65 Å, 2 Ba at 2.85–3.40 Å
O ×1; neighbours 1 Si at 1.62 Å, 1 V at 1.96 Å, 2 Ba at 2.79 Å
O ×1; neighbours 1 Si at 1.60 Å, 1 Mg at 1.97 Å, 2 Ba at 2.67–2.73 Å
O ×1; neighbours 1 Si at 1.59 Å, 1 V at 2.19 Å, 2 Ba at 2.73 Å
O ×1; neighbours 1 Si at 1.59 Å, 1 V at 2.06 Å, 1 Mg at 2.16 Å, 1 Ba at 3.04 Å
Volume 302.3 Å³ per formula unit, formation energy -70.10 eV per formula unit

### Ba2MgV2Si4O14
Space group P1 (No. 1), 23 atoms in the conventional cell
Cell: a = 5.756 Å, b = 7.392 Å, c = 7.588 Å, α = 97.83 °, β = 105.18 °, γ = 90.97 °
Ba ×1; neighbours 10 O at 2.69–3.21 Å
Ba ×1; neighbours 10 O at 2.45–3.47 Å, 1 Si at 3.05 Å
Mg ×1; neighbours 5 O at 1.87–2.16 Å
V ×1; neighbours 5 O at 1.70–2.36 Å
V ×1; neighbours 6 O at 2.07–2.35 Å
Si ×1; neighbours 4 O at 1.61–1.63 Å
Si ×1; neighbours 4 O at 1.61 Å
Si ×1; neighbours 4 O at 1.61–1.65 Å
Si ×1; neighbours 4 O at 1.58–1.71 Å, 1 Ba at 3.05 Å
O ×1; neighbours 1 Si at 1.61 Å, 1 V at 2.14 Å, 1 Mg at 2.14 Å, 1 Ba at 2.94 Å
O ×1; neighbours 1 Si at 1.61 Å, 1 V at 1.98 Å, 2 Ba at 2.77–3.47 Å
O ×1; neighbours 1 Si at 1.62 Å, 1 Mg at 2.16 Å, 1 V at 2.19 Å, 2 Ba at 2.84–3.00 Å
O ×1; neighbours 1 Si at 1.60 Å, 1 V at 2.35 Å, 2 Ba at 2.78–2.86 Å
O ×1; neighbours 2 Si at 1.62 Å, 1 V at 2.36 Å
O ×1; neighbours 2 Si at 1.65–1.71 Å, 2 Ba at 2.77–3.06 Å
O ×1; neighbours 1 V at 1.70 Å, 2 Ba at 2.52–2.69 Å
O ×1; neighbours 2 V at 1.71–2.07 Å, 1 Ba at 2.54 Å
O ×1; neighbours 2 Si at 1.63–1.65 Å, 2 Ba at 3.00–3.21 Å
O ×1; neighbours 2 Si at 1.62 Å, 1 Ba at 2.99 Å
O ×1; neighbours 1 Si at 1.62 Å, 1 Mg at 2.05 Å, 1 V at 2.15 Å, 1 Ba at 3.02 Å
O ×1; neighbours 1 Si at 1.62 Å, 1 V at 2.00 Å, 1 Ba at 2.88 Å
O ×1; neighbours 1 Si at 1.61 Å, 1 Mg at 2.11 Å, 1 V at 2.19 Å, 2 Ba at 2.89–3.06 Å
O ×1; neighbours 1 Si at 1.58 Å, 1 Mg at 1.87 Å, 1 Ba at 2.45 Å
Volume 308.2 Å³ per formula unit, formation energy -68.95 eV per formula unit